Crystal structures (calculated, ±0.03 eV/atom)

### MgNd2S4
Space group P2_1/c (No. 14), 28 atoms in the conventional cell
Cell: a = 7.092 Å, b = 8.483 Å, c = 11.819 Å, β = 111.77 °
Nd ×4; neighbours 7 S at 2.79–3.17 Å
Nd ×4; neighbours 7 S at 2.77–3.37 Å
Mg ×4; neighbours 4 S at 2.35–2.47 Å
S ×4; neighbours 1 Mg at 2.40 Å, 4 Nd at 2.84–3.37 Å
S ×4; neighbours 1 Mg at 2.47 Å, 4 Nd at 2.82–3.17 Å
S ×4; neighbours 1 Mg at 2.35 Å, 3 Nd at 2.77–2.85 Å
S ×4; neighbours 1 Mg at 2.43 Å, 3 Nd at 2.79–2.92 Å
Volume 165.1 Å³ per formula unit, formation energy -2.119 eV/atom

### MgNd2Se4
Space group Pnma (No. 62), 28 atoms in the conventional cell
Cell: a = 13.376 Å, b = 4.077 Å, c = 14.195 Å
Nd ×4; neighbours 6 Se at 2.86–2.98 Å
Nd ×4; neighbours 6 Se at 2.82–3.02 Å
Mg ×4; neighbours 5 Se at 2.64–2.75 Å
Se ×4; neighbours 3 Mg at 2.64–2.74 Å, 2 Nd at 2.98 Å
Se ×4; neighbours 4 Nd at 2.89–2.98 Å
Se ×4; neighbours 3 Nd at 2.82–2.86 Å
Se ×4; neighbours 2 Mg at 2.75 Å, 3 Nd at 2.96–3.02 Å
Volume 193.5 Å³ per formula unit, formation energy -1.890 eV/atom

### MgNd2Se4
Space group P-1 (No. 2), 28 atoms in the conventional cell
Cell: a = 7.410 Å, b = 8.868 Å, c = 11.769 Å, α = 89.95 °, β = 75.45 °, γ = 89.88 °
Nd ×2; neighbours 7 Se at 2.91–3.30 Å
Nd ×2; neighbours 7 Se at 2.91–3.28 Å
Nd ×2; neighbours 7 Se at 2.90–3.47 Å
Nd ×2; neighbours 7 Se at 2.90–3.46 Å
Mg ×2; neighbours 4 Se at 2.48–2.58 Å
Mg ×2; neighbours 4 Se at 2.48–2.59 Å
Se ×2; neighbours 1 Mg at 2.52 Å, 4 Nd at 2.96–3.47 Å
Se ×2; neighbours 1 Mg at 2.58 Å, 4 Nd at 2.93–3.30 Å
Se ×2; neighbours 1 Mg at 2.52 Å, 4 Nd at 2.96–3.46 Å
Se ×2; neighbours 1 Mg at 2.59 Å, 4 Nd at 2.93–3.28 Å
Se ×2; neighbours 1 Mg at 2.48 Å, 3 Nd at 2.90–2.96 Å
Se ×2; neighbours 1 Mg at 2.48 Å, 3 Nd at 2.91–2.96 Å
Se ×2; neighbours 1 Mg at 2.55 Å, 3 Nd at 2.90–3.02 Å
Se ×2; neighbours 1 Mg at 2.55 Å, 3 Nd at 2.91–3.03 Å
Volume 187.2 Å³ per formula unit, formation energy -1.912 eV/atom

### MgNd2Se4
Space group I-42d (No. 122), 28 atoms in the conventional cell
Cell: a = 8.555 Å, c = 9.068 Å
Nd ×8; neighbours 8 Se at 2.87–3.20 Å
Mg ×4; neighbours 4 Se at 2.73 Å
Se ×16; neighbours 1 Mg at 2.73 Å, 4 Nd at 2.87–3.20 Å
Volume 165.9 Å³ per formula unit, formation energy -1.941 eV/atom
Same arrangement of atoms: MgEu2S4, MgSm2Se4, CdPr2S4, MgPr2S4

* * *

Crystal structures (±5 kJ/mol per atom)

### Mg2NdSm
Space group Fm-3m (No. 225), 16 atoms in the conventional cell
Cell: a = 7.675 Å
Nd ×4 at 0.0000 0.0000 0.5000
Sm ×4 at 0.5000 0.0000 0.5000
Mg ×8 at 0.2500 0.2500 0.7500
Volume 113.0 Å³ per formula unit, formation energy -45 kJ/mol

### MgNdSn
Space group I4/mmm (No. 139), 12 atoms in the conventional cell
Cell: a = 4.445 Å, c = 16.069 Å
Nd ×4 at 0.0000 0.0000 0.6656
Mg ×4 at 0.0000 0.5000 0.5000
Sn ×4 at 0.0000 0.0000 0.8675
Volume 79.4 Å³ per formula unit, formation energy -207 kJ/mol